## Crystal structures (calculated, ±0.03 eV per atom)

### Li2Ni2Mo3O12
Space group Pnma (No. 62), 76 atoms in the conventional cell
Cell: a = 5.036 Å, b = 10.337 Å, c = 17.430 Å
Li ×4 at 0.6139 0.2500 0.2482; neighbours 6 O at 2.02–2.15 Å
Li ×4 at 0.7561 0.2500 0.6965; neighbours 6 O at 2.08–2.21 Å
Ni ×8 at 0.7482 0.0726 0.5277; neighbours 6 O at 2.00–2.10 Å
Mo ×8 at 0.7787 0.5262 0.3428; neighbours 4 O at 1.74–1.83 Å
Mo ×4 at 0.7871 0.2500 0.0552; neighbours 4 O at 1.72–1.82 Å
O ×8 at 0.5754 0.6214 0.2855; neighbours 1 Mo at 1.74 Å, 2 Li at 2.16–2.21 Å
O ×8 at 0.5774 0.0140 0.4269; neighbours 1 Mo at 1.83 Å, 2 Ni at 2.03–2.05 Å
O ×8 at 0.8632 0.1161 0.2958; neighbours 1 Mo at 1.74 Å, 2 Li at 2.02–2.04 Å
O ×4 at 0.5706 0.2500 0.5094; neighbours 1 Mo at 1.82 Å, 2 Ni at 2.06 Å
O ×4 at 0.8707 0.2500 0.1508; neighbours 1 Mo at 1.72 Å, 2 Li at 2.13 Å
O ×8 at 0.5823 0.1130 0.0353; neighbours 1 Mo at 1.79 Å, 2 Ni at 2.05–2.10 Å
O ×8 at 0.5627 0.6147 0.1252; neighbours 1 Mo at 1.79 Å, 1 Ni at 2.00 Å, 1 Li at 2.08 Å
Volume 226.8 Å³ per formula unit, formation energy -37.27 eV per formula unit

### Hf2SiTe2
Space group R-3m (No. 166), 15 atoms in the conventional cell
Cell: a = 3.808 Å, c = 29.329 Å
Hf ×6 at 0.0000 0.0000 0.3852; neighbours 3 Si at 2.67 Å, 3 Te at 2.86 Å, 9 Hf at 3.75–3.81 Å
Si ×3 at 0.3333 0.6667 0.6667; neighbours 6 Hf at 2.67 Å
Te ×6 at 0.6667 0.3333 0.5526; neighbours 3 Hf at 2.86 Å
Volume 122.7 Å³ per formula unit, formation energy -4.20 eV per formula unit
Same arrangement of atoms: Ti2PTe2, Zr2PTe2

### K2AuSbBr6
Space group Fm-3m (No. 225), 40 atoms in the conventional cell
Cell: a = 10.982 Å
K ×8 at 0.2500 0.2500 0.7500; neighbours 12 Br at 3.88 Å
Sb ×4 at 0.0000 0.0000 0.0000; neighbours 6 Br at 2.76 Å
Au ×4 at 0.5000 0.0000 0.0000; neighbours 6 Br at 2.73 Å
Br ×24 at 0.2513 0.0000 0.0000; neighbours 1 Au at 2.73 Å, 1 Sb at 2.76 Å, 4 K at 3.88 Å
Volume 331.1 Å³ per formula unit, formation energy -9.60 eV per formula unit
Same arrangement of atoms: Rb2NaTlBr6, Ba2YbUO6, K2HgPdF6, Cs2NaSmCl6

### NaLiZnP2O7
Space group C222_1 (No. 20), 48 atoms in the conventional cell
Cell: a = 7.586 Å, b = 12.378 Å, c = 6.220 Å
Na ×4 at 0.2552 0.0000 0.5000; neighbours 5 O at 2.41–2.57 Å
Li ×4 at 0.5000 0.7129 0.7500; neighbours 4 O at 1.91–1.93 Å
Zn ×4 at 0.5000 0.2844 0.7500; neighbours 4 O at 1.94 Å
P ×8 at 0.6936 0.8839 0.4959; neighbours 4 O at 1.50–1.62 Å
O ×8 at 0.8009 0.8802 0.7021; neighbours 1 P at 1.52 Å, 1 Zn at 1.94 Å, 1 Na at 2.41 Å
O ×8 at 0.7981 0.1234 0.7073; neighbours 1 P at 1.50 Å, 1 Li at 1.91 Å, 1 Na at 2.41 Å
O ×4 at 0.5937 0.0000 0.5000; neighbours 2 P at 1.62 Å, 1 Na at 2.57 Å
O ×8 at 0.5401 0.8042 0.5035; neighbours 1 P at 1.53 Å, 1 Li at 1.93 Å, 1 Zn at 1.95 Å
Volume 146.0 Å³ per formula unit, formation energy -30.13 eV per formula unit

### RbNdF4
Space group Pnma (No. 62), 24 atoms in the conventional cell
Cell: a = 6.323 Å, b = 3.735 Å, c = 15.949 Å
Rb ×4 at 0.2245 0.7500 0.7009; neighbours 9 F at 2.69–3.34 Å
Nd ×4 at 0.7516 0.7500 0.0575; neighbours 9 F at 2.27–2.50 Å
F ×4 at 0.1091 0.7500 0.8714; neighbours 2 Nd at 2.36 Å, 2 Rb at 2.69–2.81 Å
F ×4 at 0.1341 0.7500 0.0366; neighbours 3 Nd at 2.44–2.50 Å, 2 Rb at 3.34 Å
F ×4 at 0.9991 0.7500 0.5555; neighbours 3 Nd at 2.41–2.45 Å, 1 Rb at 2.72 Å
F ×4 at 0.0975 0.7500 0.3136; neighbours 1 Nd at 2.27 Å, 4 Rb at 2.77–2.83 Å
Volume 94.2 Å³ per formula unit, formation energy -23.68 eV per formula unit

### KEuBiSbO6
Space group F-43m (No. 216), 40 atoms in the conventional cell
Cell: a = 8.254 Å
K ×4 at 0.7500 0.7500 0.7500; neighbours 12 O at 2.92 Å
Eu ×4 at 0.7500 0.7500 0.2500; neighbours 12 O at 2.92 Å
Bi ×4 at 0.0000 0.0000 0.5000; neighbours 6 O at 2.15 Å
Sb ×4 at 0.0000 0.5000 0.5000; neighbours 6 O at 1.98 Å
O ×24 at 0.7397 0.0000 0.5000; neighbours 1 Sb at 1.98 Å, 1 Bi at 2.15 Å, 2 Eu at 2.92 Å, 2 K at 2.92 Å
Volume 140.6 Å³ per formula unit, formation energy -18.38 eV per formula unit
Same arrangement of atoms: KEuMnBiO6, SrEuBiNbO6, SrCrSnWO6, SrCaFeSnO6